Crystal structure (calculated, ±3 kJ/mol per atom)

### Ce3PBr3
Space group I4_132 (No. 214), 56 atoms in the conventional cell
Cell: a = 11.763 Å
Ce ×24; neighbours 2 P at 2.81 Å, 4 Br at 3.06–3.09 Å
P ×8; neighbours 6 Ce at 2.81 Å
Br ×24; neighbours 4 Ce at 3.06–3.09 Å
Volume 203.5 Å³ per formula unit, formation energy -1284 kJ/mol

Crystal structures (±1.2 kcal/mol per atom)

### Ca3In3N5
Space group P-1 (No. 2), 22 atoms in the conventional cell
Cell: a = 6.389 Å, b = 7.123 Å, c = 8.786 Å, α = 104.54 °, β = 110.79 °, γ = 94.57 °
Ca ×2 at 0.8095 0.4251 0.5897
Ca ×2 at 0.6836 0.8619 0.8927
Ca ×2 at 0.6228 0.6185 0.1926
In ×2 at 0.8918 0.3060 0.9615
In ×2 at 0.7284 0.9434 0.5626
In ×2 at 0.1719 0.8465 0.7275
N ×2 at 0.9902 0.0634 0.8185
N ×2 at 0.8747 0.6916 0.4857
N ×2 at 0.7618 0.5319 0.8479
N ×2 at 0.4156 0.8922 0.6124
N ×2 at 0.3574 0.7419 0.9367
Volume 177.8 Å³ per formula unit, formation energy -101 kcal/mol

### AuTl2
Space group I4/mcm (No. 140), 12 atoms in the conventional cell
Cell: a = 7.414 Å, c = 5.384 Å
Tl ×8 at 0.6510 0.1510 0.5000
Au ×4 at 0.0000 0.0000 0.0000
Volume 74.0 Å³ per formula unit, formation energy 2 kcal/mol
Same arrangement of atoms: PtTl2, AgIn2, CuIn2